# Reactions of solids, 0 K (computed)

3 K2Se + 2 ScF3 ⟶ 6 KF + Sc2Se3   0.61 ± 0.5 eV
2 Sc2Te3 + 3 ZrO2 ⟶ 2 Sc2O3 + 3 ZrTe2   −0.58 ± 0.6 eV

3 ZnSe + 2 GaCl3 = 3 ZnCl2 + Ga2Se3
Formation energies (kcal/mol): ZnSe -42.6; GaCl3 -124.8; ZnCl2 -100.4; Ga2Se3 -85.6.
ΔE = 3×(-100.4) + 1×(-85.6) − 3×(-42.6) − 2×(-124.8) ≈ -9 ± 10 kcal/mol

3 BeTe + 2 YN = Be3N2 + Y2Te3
Formation energies (kcal/mol): BeTe -25.76; YN -88.90; Be3N2 -143.64; Y2Te3 -194.02.
ΔE = 1×(-143.64) + 1×(-194.02) − 3×(-25.76) − 2×(-88.90) ≈ -83 ± 8 kcal/mol

3 MgSe + 2 YCl3 = 3 MgCl2 + Y2Se3
Formation energies (kcal/mol): MgSe -70.206; YCl3 -243.285; MgCl2 -153.814; Y2Se3 -253.268.
ΔE = 3×(-153.814) + 1×(-253.268) − 3×(-70.206) − 2×(-243.285) ≈ -18 ± 10 kcal/mol

MgI2 + ZnCl2 = MgCl2 + ZnI2
Formation energies (kcal/mol): MgI2 -88; ZnCl2 -100; MgCl2 -154; ZnI2 -52.
ΔE = 1×(-154) + 1×(-52) − 1×(-88) − 1×(-100) = -18 ± 1 kcal/mol

3 CaCl2 + 2 GaF3 = 3 CaF2 + 2 GaCl3   -17 ± 3 kcal/mol
ScI3 + NdF3 = ScF3 + NdI3   -11 ± 1.3 kcal/mol
ZrCl4 + HfSe2 = ZrSe2 + HfCl4   -3 ± 6 kcal/mol
Cd3N2 + Sc2O3 = 3 CdO + 2 ScN   24 ± 8 kcal/mol
2 ZnO + ZrTe2 = 2 ZnTe + ZrO2   -79 ± 5 kcal/mol
MgCl2 + CaF2 = MgF2 + CaCl2   -12 ± 1 kcal/mol
Ca3N2 + 3 ZnTe = 3 CaTe + Zn3N2   -86 ± 9 kcal/mol
La2O3 + 2 LuI3 = 2 LaI3 + Lu2O3   -85 ± 5 kcal/mol
Na2O + Ag2Te = Na2Te + Ag2O   22 ± 4 kcal/mol
3 BeCl2 + 2 GaN = Be3N2 + 2 GaCl3   29 ± 10 kcal/mol

4 KBr + HfF4 ⟶ 4 KF + HfBr4
Formation energies (eV): KBr -4.01; HfF4 -20.12; KF -5.89; HfBr4 -7.34.
ΔE = 4×(-5.89) + 1×(-7.34) − 4×(-4.01) − 1×(-20.12) = 5.26 ± 0.09 eV

3 Rb2S + 2 GaBr3 ⟶ 6 RbBr + Ga2S3
Formation energies (eV): Rb2S -3.636; GaBr3 -3.870; RbBr -4.027; Ga2S3 -4.337.
ΔE = 6×(-4.027) + 1×(-4.337) − 3×(-3.636) − 2×(-3.870) ≈ -9.85 ± 0.4 eV

2 KBr + SrCl2 ⟶ 2 KCl + SrBr2
Formation energies (eV): KBr -4.01; SrCl2 -8.68; KCl -4.53; SrBr2 -7.36.
ΔE = 2×(-4.53) + 1×(-7.36) − 2×(-4.01) − 1×(-8.68) = 0.28 ± 0.05 eV

2 ZnSe + HfI4 ⟶ 2 ZnI2 + HfSe2
Formation energies (eV): ZnSe -1.85; HfI4 -5.14; ZnI2 -2.25; HfSe2 -4.61.
ΔE = 2×(-2.25) + 1×(-4.61) − 2×(-1.85) − 1×(-5.14) = -0.27 ± 0.3 eV

Sc2Te3 + 2 NdN ⟶ 2 ScN + Nd2Te3
Formation energies (eV): Sc2Te3 -7.16; NdN -3.16; ScN -4.27; Nd2Te3 -8.62.
ΔE = 2×(-4.27) + 1×(-8.62) − 1×(-7.16) − 2×(-3.16) = -3.68 ± 0.3 eV

3 Na2Se + 2 ScCl3 ⟶ 6 NaCl + Sc2Se3
Formation energies (eV): Na2Se -3.805; ScCl3 -9.856; NaCl -4.278; Sc2Se3 -9.849.
ΔE = 6×(-4.278) + 1×(-9.849) − 3×(-3.805) − 2×(-9.856) ≈ -4.39 ± 0.5 eV

Sc2O3 + 2 NdN ⟶ 2 ScN + Nd2O3
Formation energies (eV): Sc2O3 -19.925; NdN -3.159; ScN -4.271; Nd2O3 -18.724.
ΔE = 2×(-4.271) + 1×(-18.724) − 1×(-19.925) − 2×(-3.159) ≈ -1.02 ± 0.3 eV

3 BaSe + 2 NdCl3 ⟶ 3 BaCl2 + Nd2Se3
Formation energies (eV): BaSe -4.789; NdCl3 -10.754; BaCl2 -8.966; Nd2Se3 -11.027.
ΔE = 3×(-8.966) + 1×(-11.027) − 3×(-4.789) − 2×(-10.754) ≈ -2.05 ± 0.4 eV

4 AlCl3 + 3 ZrO2 ⟶ 2 Al2O3 + 3 ZrCl4
Formation energies (eV): AlCl3 -7.366; ZrO2 -11.399; Al2O3 -17.463; ZrCl4 -10.244.
ΔE = 2×(-17.463) + 3×(-10.244) − 4×(-7.366) − 3×(-11.399) ≈ -2.00 ± 0.4 eV

3 Rb2Se + 2 YF3 ⟶ 6 RbF + Y2Se3
Formation energies (eV): Rb2Se -3.7480; YF3 -17.9745; RbF -5.7789; Y2Se3 -10.9827.
ΔE = 6×(-5.7789) + 1×(-10.9827) − 3×(-3.7480) − 2×(-17.9745) ≈ 1.54 ± 0.5 eV